Reaction energies between solids at 0 K (calculated, machine-learned potential)

Na2Se + BeCl2 = 2 NaCl + BeSe   -38 ± 4 kcal/mol
3 ZnTe + Y2S3 = 3 ZnS + Y2Te3   26 ± 8 kcal/mol
K2O + 2 RbI = 2 KI + Rb2O   9 ± 3 kcal/mol


Polymorphs of Na2SeO9 (±8 kJ/mol)

1) P1, 215.3 Å³ per formula unit, relative energy 0.0 kJ/mol; a = 6.003 Å, b = 11.448 Å, c = 12.543 Å, α = 88.1 °, β = 88.1 °, γ = 89.3 °
   Na: 4 to 7 O at 2.17–3.03 Å
   Se: 3 O at 1.68–1.71 Å
   O: 0 to 1 O at 1.20 Å, 0 to 3 Na at 2.17–3.03 Å, 0 to 1 Se at 1.68–1.71 Å
2) P1, 188.6 Å³ per formula unit, relative energy 171.7 kJ/mol; a = 7.155 Å, b = 7.897 Å, c = 13.415 Å, α = 88.9 °, β = 85.6 °, γ = 86.6 °
   Na: 6 to 8 O at 2.27–3.00 Å
   Se: 3 O at 1.63–2.07 Å
   O: 0 to 2 O at 1.20–1.37 Å, 0 to 3 Na at 2.27–3.00 Å, 0 to 1 Se at 1.63–2.07 Å


Reaction energies between solids at 0 K

Na2Se + CaS -> Na2S + CaSe
Formation energies (eV): Na2Se -3.80; CaS -4.93; Na2S -3.85; CaSe -4.63.
ΔE = 1×(-3.85) + 1×(-4.63) − 1×(-3.80) − 1×(-4.93) = 0.25 ± 0.15 eV

3 ZnO + Y2S3 -> 3 ZnS + Y2O3
Formation energies (eV): ZnO -3.65; Y2S3 -12.18; ZnS -2.09; Y2O3 -19.94.
ΔE = 3×(-2.09) + 1×(-19.94) − 3×(-3.65) − 1×(-12.18) = -3.08 ± 0.3 eV

2 NaF + MgS -> Na2S + MgF2
Formation energies (eV): NaF -5.97; MgS -3.49; Na2S -3.85; MgF2 -11.68.
ΔE = 1×(-3.85) + 1×(-11.68) − 2×(-5.97) − 1×(-3.49) = -0.10 ± 0.14 eV

3 CdSe + Lu2Te3 -> 3 CdTe + Lu2Se3
Formation energies (eV): CdSe -1.506; Lu2Te3 -7.888; CdTe -1.063; Lu2Se3 -10.598.
ΔE = 3×(-1.063) + 1×(-10.598) − 3×(-1.506) − 1×(-7.888) ≈ -1.38 ± 0.3 eV

K3N + 3 AgBr -> 3 KBr + Ag3N
Formation energies (eV): K3N 1.9275; AgBr -0.9735; KBr -4.0104; Ag3N 3.3027.
ΔE = 3×(-4.0104) + 1×(3.3027) − 1×(1.9275) − 3×(-0.9735) ≈ -7.74 ± 0.3 eV

GaF3 + LuI3 -> GaI3 + LuF3
Formation energies (eV): GaF3 -11.765; LuI3 -5.780; GaI3 -2.330; LuF3 -17.445.
ΔE = 1×(-2.330) + 1×(-17.445) − 1×(-11.765) − 1×(-5.780) ≈ -2.23 ± 0.06 eV

3 K2O + Nd2Se3 -> 3 K2Se + Nd2O3
Formation energies (eV): K2O -3.628; Nd2Se3 -11.027; K2Se -3.842; Nd2O3 -18.724.
ΔE = 3×(-3.842) + 1×(-18.724) − 3×(-3.628) − 1×(-11.027) ≈ -8.34 ± 0.4 eV

RbI + CsCl -> RbCl + CsI
Formation energies (eV): RbI -3.46; CsCl -4.60; RbCl -4.52; CsI -3.61.
ΔE = 1×(-4.52) + 1×(-3.61) − 1×(-3.46) − 1×(-4.60) = -0.07 ± 0.03 eV

2 Sc2O3 + 3 ZrCl4 -> 4 ScCl3 + 3 ZrO2
Formation energies (eV): Sc2O3 -19.925; ZrCl4 -10.244; ScCl3 -9.856; ZrO2 -11.399.
ΔE = 4×(-9.856) + 3×(-11.399) − 2×(-19.925) − 3×(-10.244) ≈ -3.04 ± 0.4 eV

3 K2Se + 2 GaI3 -> 6 KI + Ga2Se3
Formation energies (eV): K2Se -3.842; GaI3 -2.330; KI -3.407; Ga2Se3 -3.712.
ΔE = 6×(-3.407) + 1×(-3.712) − 3×(-3.842) − 2×(-2.330) ≈ -7.97 ± 0.5 eV


3 Na2Se + Gd2Te3 = 3 Na2Te + Gd2Se3
Formation energies (kJ/mol): Na2Se -367.1; Gd2Te3 -790.6; Na2Te -321.5; Gd2Se3 -1044.3.
ΔE = 3×(-321.5) + 1×(-1044.3) − 3×(-367.1) − 1×(-790.6) ≈ -117 ± 40 kJ/mol

BeBr2 + CdO = BeO + CdBr2
Formation energies (kJ/mol): BeBr2 -354; CdO -257; BeO -611; CdBr2 -305.
ΔE = 1×(-611) + 1×(-305) − 1×(-354) − 1×(-257) = -305 ± 8 kJ/mol

2 NaBr + Ag2Se = Na2Se + 2 AgBr
Formation energies (kJ/mol): NaBr -355.1; Ag2Se -41.4; Na2Se -367.1; AgBr -93.9.
ΔE = 1×(-367.1) + 2×(-93.9) − 2×(-355.1) − 1×(-41.4) ≈ 197 ± 20 kJ/mol

3 Li2Te + Nd2S3 = 3 Li2S + Nd2Te3
Formation energies (kJ/mol): Li2Te -347.7; Nd2S3 -1168.2; Li2S -447.1; Nd2Te3 -831.3.
ΔE = 3×(-447.1) + 1×(-831.3) − 3×(-347.7) − 1×(-1168.2) ≈ 39 ± 40 kJ/mol

2 ScBr3 + Gd2Te3 = Sc2Te3 + 2 GdBr3
Formation energies (kJ/mol): ScBr3 -711; Gd2Te3 -791; Sc2Te3 -690; GdBr3 -811.
ΔE = 1×(-690) + 2×(-811) − 2×(-711) − 1×(-791) = -99 ± 40 kJ/mol

Al2Te3 + 2 NdF3 = 2 AlF3 + Nd2Te3
Formation energies (kJ/mol): Al2Te3 -273; NdF3 -1699; AlF3 -1515; Nd2Te3 -831.
ΔE = 2×(-1515) + 1×(-831) − 1×(-273) − 2×(-1699) = -190 ± 40 kJ/mol


Lowest-energy products of mixtures of solids, 0 K

Na2Se + Er2Se3 → 2 NaErSe2   -1.29 ± 0.2 eV
HoI3 + Mn: no products of lower energy found


Reaction energies between solids at 0 K

Na2Se + 2 AgI -> 2 NaI + Ag2Se   -1.34 ± 0.2 eV
2 RbBr + Cs2O -> Rb2O + 2 CsBr   -0.08 ± 0.12 eV
6 NaBr + Ca3N2 -> 2 Na3N + 3 CaBr2   7.04 ± 0.6 eV
2 ZnCl2 + HfS2 -> 2 ZnS + HfCl4   -0.54 ± 0.2 eV
Cs2S + Ag2Se -> Cs2Se + Ag2S   -0.01 ± 0.18 eV
3 MgTe + Zn3N2 -> Mg3N2 + 3 ZnTe   -1.49 ± 0.4 eV


3 Na2Se + 2 AlN -> 2 Na3N + Al2Se3   14.30 ± 0.4 eV
2 CdI2 + ZrCl4 -> 2 CdCl2 + ZrI4   1.17 ± 0.08 eV
2 Ag3N + 3 SrBr2 -> 6 AgBr + Sr3N2   6.67 ± 0.6 eV


Crystal structures (±3 kJ/mol per atom)

Na4SnSe4
Space group P-42_1c (No. 114), 18 atoms in the conventional cell
Cell: a = 8.099 Å, c = 7.235 Å
Na ×8 at 0.4073 0.1968 0.0292
Sn ×2 at 0.0000 0.0000 0.0000
Se ×8 at 0.5963 0.2576 0.6908
Volume 237.3 Å³ per formula unit, formation energy -953 kJ/mol
Same arrangement of atoms: Na4SnS4

Na2Ta3Se6
Space group R32 (No. 155), 66 atoms in the conventional cell
Cell: a = 6.016 Å, c = 45.410 Å
Na ×6 at 0.0000 0.0000 0.4168
Na ×6 at 0.6667 0.3333 0.4168
Ta ×6 at 0.3333 0.6667 0.5001
Ta ×3 at 0.0000 0.0000 0.5000
Ta ×9 at 0.0002 0.3333 0.3333
Se ×18 at 0.0028 0.6668 0.4637
Se ×18 at 0.0016 0.6667 0.3697
Volume 237.2 Å³ per formula unit, formation energy -1178 kJ/mol

Na4TeSe
Space group P4/mmm (No. 123), 6 atoms in the conventional cell
Cell: a = 4.935 Å, c = 7.031 Å
Na ×4 at 0.5000 0.0000 0.7627
Te ×1 at 0.5000 0.5000 0.5000
Se ×1 at 0.0000 0.0000 0.0000
Volume 171.2 Å³ per formula unit, formation energy -682 kJ/mol
Same arrangement of atoms: EuPaO4, HoPaO4, Li4NO, TbPaO4


Reaction energies between solids at 0 K

2 Na2Se + TiSe2 → Na4TiSe4   -40 ± 30 kJ/mol
4 Li2O + CeO2 → Li8CeO6   41 ± 20 kJ/mol
3 CaO + CdO → Ca3CdO4   -6 ± 13 kJ/mol
3 Na2Se + 2 SiSe2 → Na6Si2Se7   -188 ± 40 kJ/mol
SbCl3 + TlCl3 → TlSbCl6   -34 ± 6 kJ/mol
2 KI + MnI2 → K2MnI4   14 ± 5 kJ/mol
SnF4 + ZnF2 → ZnSnF6   -64 ± 6 kJ/mol
2 KCl + MoCl4 → K2MoCl6   -66 ± 6 kJ/mol
7 Ta2O5 + Y2O3 → 2 YTa7O19   -199 ± 60 kJ/mol
2 BaF2 + TlF3 → TlBa2F7   -57 ± 7 kJ/mol


Crystal structure (±0.7 kcal/mol per atom)

### NiSeO5
Space group P2_1/c (No. 14), 28 atoms in the conventional cell
Cell: a = 8.193 Å, b = 8.887 Å, c = 5.886 Å, β = 104.87 °
Ni ×4 at 0.9417 0.8698 0.8265; neighbours 5 O at 1.98–2.10 Å
Se ×4 at 0.2091 0.4057 0.1977; neighbours 3 O at 1.66–1.75 Å
O ×4 at 0.3428 0.7420 0.8152; neighbours 1 O at 1.20 Å
O ×4 at 0.1268 0.4814 0.4140; neighbours 1 Se at 1.72 Å, 2 Ni at 1.98–2.02 Å
O ×4 at 0.2790 0.2385 0.3079; neighbours 1 Se at 1.66 Å, 1 Ni at 2.02 Å
O ×4 at 0.3904 0.8867 0.3344; neighbours 1 O at 1.20 Å
O ×4 at 0.9782 0.6617 0.9894; neighbours 1 Se at 1.75 Å, 2 Ni at 2.07–2.10 Å
Volume 103.5 Å³ per formula unit, formation energy -113 kcal/mol